Crystal structures (computed, machine-learned potential, ±3 kJ/mol per atom)

NaMgNbP2SO12
Space group Cc (No. 9), 72 atoms in the conventional cell
Cell: a = 14.975 Å, b = 8.586 Å, c = 8.840 Å, β = 124.52 °
Na ×4 at 0.2572 0.2309 0.5208; neighbours 6 O at 2.30–2.63 Å
Mg ×4 at 0.3945 0.2419 0.9336; neighbours 6 O at 1.93–2.12 Å
Nb ×4 at 0.1096 0.2513 0.0666; neighbours 6 O at 1.91–2.04 Å
P ×4 at 0.9961 0.4560 0.2388; neighbours 4 O at 1.48–1.61 Å
P ×4 at 0.1423 0.8935 0.2423; neighbours 4 O at 1.47–1.60 Å
S ×4 at 0.3545 0.3958 0.2465; neighbours 4 O at 1.43–1.51 Å
O ×4 at 0.8451 0.8528 0.0821; neighbours 1 S at 1.43 Å, 1 Mg at 2.07 Å
O ×4 at 0.9300 0.5506 0.0709; neighbours 1 P at 1.48 Å, 1 Mg at 1.93 Å
O ×4 at 0.0347 0.8441 0.0856; neighbours 1 P at 1.47 Å, 1 Mg at 1.95 Å
O ×4 at 0.6493 0.6384 0.9275; neighbours 1 P at 1.60 Å, 1 Nb at 1.91 Å
O ×4 at 0.5659 0.9300 0.9122; neighbours 1 P at 1.61 Å, 1 Nb at 1.91 Å
O ×4 at 0.4562 0.6656 0.9147; neighbours 1 S at 1.50 Å, 1 Nb at 2.03 Å
O ×4 at 0.2371 0.1778 0.7553; neighbours 1 P at 1.49 Å, 1 Mg at 2.03 Å, 1 Na at 2.30 Å
O ×4 at 0.4312 0.1562 0.7667; neighbours 1 P at 1.49 Å, 1 Mg at 1.98 Å, 1 Na at 2.35 Å
O ×4 at 0.3442 0.4394 0.7594; neighbours 1 S at 1.43 Å, 1 Mg at 2.12 Å, 1 Na at 2.50 Å
O ×4 at 0.2668 0.3154 0.2526; neighbours 1 S at 1.51 Å, 1 Nb at 2.04 Å, 1 Na at 2.56 Å
O ×4 at 0.0858 0.3640 0.2355; neighbours 1 P at 1.57 Å, 1 Nb at 1.97 Å, 1 Na at 2.63 Å
O ×4 at 0.1496 0.0765 0.2389; neighbours 1 P at 1.58 Å, 1 Nb at 1.97 Å, 1 Na at 2.45 Å
Volume 234.1 Å³ per formula unit, formation energy −4295 kJ/mol

---

Na15Mg8Nb4P15S3O72
Space group P1 (No. 1), 117 atoms in the conventional cell
Cell: a = 8.754 Å, b = 8.755 Å, c = 21.678 Å, α = 89.47 °, β = 89.35 °, γ = 60.09 °
Na: neighbours 5 to 9 O at 2.23–3.04 Å
Mg: neighbours 6 O at 1.95–2.40 Å
Nb: neighbours 6 O at 1.88–2.13 Å
P: neighbours 4 O at 1.48–1.63 Å
S: neighbours 4 O at 1.44–1.50 Å
O: neighbours 0 to 1 P at 1.48–1.63 Å, 0 to 1 Mg at 1.95–2.40 Å, 0 to 1 S at 1.44–1.50 Å, 0 to 3 Na at 2.23–3.04 Å, 0 to 1 Nb at 1.88–2.13 Å
Volume 1439.9 Å³ per formula unit, formation energy −29549 kJ/mol

---

Na9Mg5NbP6S3O36
Space group Cc (No. 9), 240 atoms in the conventional cell
Cell: a = 15.301 Å, b = 8.807 Å, c = 21.435 Å, β = 90.72 °
Na ×4 at 0.9950 0.6495 0.2488; neighbours 8 O at 2.35–2.70 Å
Na ×4 at 0.8341 0.1410 0.5875; neighbours 8 O at 2.35–3.00 Å
Na ×4 at 0.6523 0.6888 0.5941; neighbours 8 O at 2.41–2.97 Å
Na ×4 at 0.8544 0.1864 0.9063; neighbours 7 O at 2.37–3.00 Å
Na ×4 at 0.6662 0.6319 0.9111; neighbours 7 O at 2.36–2.83 Å
Na ×4 at 0.9809 0.6862 0.9118; neighbours 8 O at 2.31–3.04 Å
Na ×4 at 0.5008 0.4875 0.4984; neighbours 6 O at 2.33–2.50 Å
Na ×4 at 0.8249 0.5099 0.8261; neighbours 6 O at 2.35–2.56 Å
Na ×4 at 0.6573 0.9573 0.1668; neighbours 6 O at 2.29–2.68 Å
Mg ×4 at 0.5027 0.5011 0.3500; neighbours 6 O at 1.98–2.16 Å
Mg ×4 at 0.9968 0.9932 0.6544; neighbours 6 O at 1.92–2.36 Å
Mg ×4 at 0.8340 0.5075 0.6879; neighbours 6 O at 1.98–2.13 Å
Mg ×4 at 0.8341 0.4915 0.9767; neighbours 6 O at 2.06–2.13 Å
Mg ×4 at 0.6672 0.0006 0.0188; neighbours 6 O at 1.93–2.20 Å
Nb ×4 at 0.6668 0.9985 0.3133; neighbours 6 O at 1.94–1.99 Å
P ×4 at 0.8520 0.8485 0.2489; neighbours 4 O at 1.51–1.58 Å
P ×4 at 0.9972 0.2938 0.2534; neighbours 4 O at 1.50–1.61 Å
P ×4 at 0.6487 0.3521 0.2497; neighbours 4 O at 1.50–1.60 Å
P ×4 at 0.5193 0.8544 0.9157; neighbours 4 O at 1.50–1.57 Å
P ×4 at 0.6647 0.2961 0.9243; neighbours 4 O at 1.51–1.58 Å
P ×4 at 0.8152 0.8538 0.9236; neighbours 4 O at 1.51–1.58 Å
S ×4 at 0.6847 0.3610 0.5782; neighbours 4 O at 1.46–1.48 Å
S ×4 at 0.8385 0.8006 0.5799; neighbours 4 O at 1.45–1.50 Å
S ×4 at 0.9830 0.3578 0.5839; neighbours 4 O at 1.46–1.49 Å
O ×4 at 0.9108 0.8811 0.3048; neighbours 1 P at 1.52 Å, 1 Mg at 2.00 Å, 2 Na at 2.42–2.70 Å
O ×4 at 0.9908 0.2073 0.3138; neighbours 1 P at 1.51 Å, 1 Mg at 1.98 Å, 1 Na at 2.31 Å
O ×4 at 0.6093 0.4092 0.3097; neighbours 1 P at 1.51 Å, 1 Mg at 2.02 Å, 1 Na at 2.36 Å
O ×4 at 0.5872 0.6309 0.6934; neighbours 1 P at 1.53 Å, 1 Mg at 2.01 Å, 2 Na at 2.42–2.68 Å
O ×4 at 0.5100 0.3018 0.6965; neighbours 1 P at 1.50 Å, 1 Mg at 1.92 Å
O ×4 at 0.8853 0.0843 0.6886; neighbours 1 P at 1.52 Å, 1 Mg at 2.03 Å, 1 Na at 2.35 Å
O ×4 at 0.7435 0.4093 0.6283; neighbours 1 S at 1.46 Å, 1 Mg at 2.06 Å, 2 Na at 2.88–2.92 Å
O ×4 at 0.8404 0.6910 0.6301; neighbours 1 S at 1.45 Å, 1 Mg at 2.04 Å, 1 Na at 2.97 Å
O ×4 at 0.9386 0.3987 0.6413; neighbours 1 S at 1.46 Å, 1 Mg at 2.13 Å, 2 Na at 2.49–3.00 Å
O ×4 at 0.9326 0.5927 0.0289; neighbours 1 S at 1.47 Å, 1 Mg at 2.07 Å, 1 Na at 2.75 Å
O ×4 at 0.8392 0.2773 0.0192; neighbours 1 S at 1.47 Å, 1 Mg at 2.10 Å, 1 Na at 2.56 Å
O ×4 at 0.7215 0.5909 0.0179; neighbours 1 S at 1.48 Å, 1 Mg at 2.13 Å, 1 Na at 2.46 Å
O ×4 at 0.5769 0.9079 0.9682; neighbours 1 P at 1.50 Å, 1 Mg at 1.93 Å
O ×4 at 0.6616 0.2120 0.9856; neighbours 1 P at 1.51 Å, 1 Mg at 1.99 Å, 1 Na at 2.49 Å
O ×4 at 0.7753 0.9082 0.9838; neighbours 1 P at 1.51 Å, 1 Mg at 2.00 Å, 1 Na at 2.43 Å
O ×4 at 0.7497 0.1010 0.3690; neighbours 1 P at 1.58 Å, 1 Nb at 1.95 Å, 1 Na at 2.83 Å
O ×4 at 0.6643 0.8277 0.3709; neighbours 1 P at 1.58 Å, 1 Nb at 1.95 Å, 2 Na at 2.95–3.00 Å
O ×4 at 0.5632 0.0927 0.3533; neighbours 1 P at 1.57 Å, 1 Nb at 1.99 Å, 2 Na at 2.51–3.04 Å
O ×4 at 0.9027 0.0689 0.4148; neighbours 1 P at 1.52 Å, 1 Mg at 2.16 Å, 3 Na at 2.37–2.47 Å
O ×4 at 0.5844 0.6039 0.4178; neighbours 1 P at 1.52 Å, 1 Mg at 2.11 Å, 3 Na at 2.39–2.44 Å
O ×4 at 0.5119 0.3178 0.4154; neighbours 1 P at 1.52 Å, 1 Mg at 2.14 Å, 3 Na at 2.33–2.42 Å
O ×4 at 0.5985 0.4330 0.5838; neighbours 1 S at 1.47 Å, 1 Mg at 2.25 Å, 2 Na at 2.40 Å
O ×4 at 0.9134 0.9060 0.5821; neighbours 1 S at 1.48 Å, 1 Mg at 2.14 Å, 2 Na at 2.36–2.40 Å
O ×4 at 0.9909 0.1897 0.5799; neighbours 1 S at 1.49 Å, 1 Mg at 2.36 Å, 3 Na at 2.44–2.50 Å
O ×4 at 0.7395 0.5893 0.7405; neighbours 1 P at 1.50 Å, 1 Mg at 1.98 Å, 1 Na at 2.35 Å
O ×4 at 0.9249 0.5885 0.7483; neighbours 1 P at 1.52 Å, 1 Mg at 2.02 Å, 2 Na at 2.35–2.38 Å
O ×4 at 0.8388 0.3215 0.7447; neighbours 1 P at 1.51 Å, 1 Mg at 2.04 Å, 2 Na at 2.40 Å
O ×4 at 0.9286 0.4276 0.9144; neighbours 1 P at 1.53 Å, 1 Mg at 2.06 Å, 3 Na at 2.41–2.56 Å
O ×4 at 0.7484 0.3875 0.9149; neighbours 1 P at 1.53 Å, 1 Mg at 2.07 Å, 3 Na at 2.41–2.49 Å
O ×4 at 0.8233 0.6814 0.9191; neighbours 1 P at 1.53 Å, 1 Mg at 2.08 Å, 3 Na at 2.42–2.50 Å
O ×4 at 0.5720 0.0768 0.0857; neighbours 1 S at 1.48 Å, 1 Mg at 2.16 Å, 2 Na at 2.40 Å
O ×4 at 0.7572 0.1067 0.0864; neighbours 1 S at 1.50 Å, 1 Mg at 2.20 Å, 3 Na at 2.42–2.67 Å
O ×4 at 0.6776 0.8061 0.0813; neighbours 1 S at 1.48 Å, 1 Mg at 2.18 Å, 2 Na at 2.29–2.44 Å
O ×4 at 0.7593 0.9212 0.2613; neighbours 1 P at 1.58 Å, 1 Nb at 1.94 Å, 1 Na at 2.56 Å
O ×4 at 0.5843 0.8964 0.2578; neighbours 1 P at 1.61 Å, 1 Nb at 1.94 Å, 2 Na at 2.32–2.62 Å
O ×4 at 0.6570 0.1710 0.2559; neighbours 1 P at 1.60 Å, 1 Nb at 1.96 Å, 2 Na at 2.49–2.68 Å
Volume 722.0 Å³ per formula unit, formation energy −14789 kJ/mol

---

NaMg2Nb2P3S3O24
Space group P1 (No. 1), 105 atoms in the conventional cell
Cell: a = 8.571 Å, b = 8.583 Å, c = 22.093 Å, α = 90.06 °, β = 90.10 °, γ = 119.87 °
Na: neighbours 5 to 6 O at 2.29–2.62 Å
Mg: neighbours 6 O at 1.92–2.15 Å
Nb: neighbours 6 O at 1.85–2.11 Å
P: neighbours 4 O at 1.47–1.63 Å
S: neighbours 4 O at 1.42–1.53 Å
O: neighbours 0 to 1 P at 1.47–1.63 Å, 0 to 1 Nb at 1.85–2.11 Å, 0 to 1 Na at 2.29–2.62 Å, 0 to 1 S at 1.42–1.53 Å, 0 to 1 Mg at 1.92–2.15 Å
Volume 469.8 Å³ per formula unit, formation energy −7935 kJ/mol

---

Na6Mg5NbP3S6O36
Space group Cc (No. 9), 228 atoms in the conventional cell
Cell: a = 15.053 Å, b = 8.700 Å, c = 21.876 Å, β = 90.49 °
Na ×4 at 0.6758 0.6347 0.4070; neighbours 7 O at 2.35–2.65 Å
Na ×4 at 0.9812 0.6658 0.3984; neighbours 7 O at 2.24–2.96 Å
Na ×4 at 0.3321 0.6293 0.0898; neighbours 7 O at 2.29–2.90 Å
Na ×4 at 0.0070 0.0126 0.5014; neighbours 6 O at 2.31–2.53 Å
Na ×4 at 0.1517 0.5160 0.1717; neighbours 6 O at 2.30–2.69 Å
Na ×4 at 0.8381 0.6776 0.8442; neighbours 5 O at 2.29–2.62 Å
Mg ×4 at 0.0034 0.0203 0.6478; neighbours 6 O at 1.92–2.30 Å
Mg ×4 at 0.4938 0.4941 0.3451; neighbours 6 O at 1.95–2.28 Å
Mg ×4 at 0.1686 0.4994 0.3126; neighbours 6 O at 1.97–2.12 Å
Mg ×4 at 0.1671 0.5050 0.0249; neighbours 6 O at 2.04–2.12 Å
Mg ×4 at 0.8286 0.5004 0.9835; neighbours 6 O at 1.96–2.17 Å
Nb ×4 at 0.8315 0.5068 0.6887; neighbours 6 O at 1.88–2.07 Å
P ×4 at 0.0018 0.3025 0.7506; neighbours 4 O at 1.49–1.62 Å
P ×4 at 0.3510 0.3768 0.7414; neighbours 4 O at 1.50–1.63 Å
P ×4 at 0.6826 0.3557 0.0763; neighbours 4 O at 1.50–1.60 Å
S ×4 at 0.6433 0.3595 0.7517; neighbours 4 O at 1.44–1.52 Å
S ×4 at 0.1683 0.7868 0.4166; neighbours 4 O at 1.45–1.48 Å
S ×4 at 0.0222 0.3473 0.4214; neighbours 4 O at 1.46–1.48 Å
S ×4 at 0.3181 0.3600 0.4240; neighbours 4 O at 1.46–1.49 Å
S ×4 at 0.8312 0.7912 0.0840; neighbours 4 O at 1.44–1.49 Å
S ×4 at 0.9820 0.3544 0.0814; neighbours 4 O at 1.45–1.50 Å
O ×4 at 0.0132 0.2067 0.6947; neighbours 1 P at 1.49 Å, 1 Mg at 1.92 Å
O ×4 at 0.3932 0.4305 0.6835; neighbours 1 P at 1.50 Å, 1 Mg at 2.00 Å, 1 Na at 2.30 Å
O ×4 at 0.0855 0.8860 0.7001; neighbours 1 S at 1.44 Å, 1 Mg at 2.04 Å
O ×4 at 0.9827 0.7878 0.3084; neighbours 1 P at 1.52 Å, 1 Mg at 1.97 Å, 1 Na at 2.24 Å
O ×4 at 0.6121 0.5688 0.3083; neighbours 1 S at 1.47 Å, 1 Mg at 2.07 Å, 1 Na at 2.42 Å
O ×4 at 0.9089 0.1183 0.2984; neighbours 1 P at 1.52 Å, 1 Mg at 1.95 Å, 1 Na at 2.30 Å
O ×4 at 0.1800 0.7034 0.3593; neighbours 1 S at 1.46 Å, 1 Mg at 2.05 Å, 1 Na at 2.62 Å
O ×4 at 0.0645 0.4259 0.3702; neighbours 1 S at 1.46 Å, 1 Mg at 2.12 Å, 1 Na at 2.51 Å
O ×4 at 0.2543 0.3953 0.3755; neighbours 1 S at 1.46 Å, 1 Mg at 2.09 Å, 1 Na at 2.65 Å
O ×4 at 0.1632 0.3169 0.9685; neighbours 1 S at 1.45 Å, 1 Mg at 2.05 Å
O ×4 at 0.2841 0.5899 0.9834; neighbours 1 S at 1.47 Å, 1 Mg at 2.12 Å, 1 Na at 2.45 Å
O ×4 at 0.0710 0.6237 0.9782; neighbours 1 S at 1.46 Å, 1 Mg at 2.04 Å
O ×4 at 0.8268 0.6903 0.0317; neighbours 1 S at 1.44 Å, 1 Mg at 1.96 Å
O ×4 at 0.7207 0.3987 0.0148; neighbours 1 P at 1.51 Å, 1 Mg at 1.98 Å, 1 Na at 2.46 Å
O ×4 at 0.9326 0.4005 0.0267; neighbours 1 S at 1.46 Å, 1 Mg at 2.02 Å, 1 Na at 2.96 Å
O ×4 at 0.8338 0.3008 0.6413; neighbours 1 S at 1.49 Å, 1 Nb at 2.07 Å
O ×4 at 0.9350 0.5853 0.6365; neighbours 1 S at 1.50 Å, 1 Nb at 2.06 Å
O ×4 at 0.7518 0.5827 0.6266; neighbours 1 P at 1.60 Å, 1 Nb at 1.92 Å, 1 Na at 2.90 Å
O ×4 at 0.9111 0.1130 0.5806; neighbours 1 S at 1.47 Å, 1 Mg at 2.17 Å, 2 Na at 2.43 Å
O ×4 at 0.9829 0.8134 0.5838; neighbours 1 S at 1.46 Å, 1 Mg at 2.30 Å, 2 Na at 2.33–2.53 Å
O ×4 at 0.5942 0.5693 0.5858; neighbours 1 P at 1.50 Å, 1 Mg at 1.98 Å, 1 Na at 2.31 Å
O ×4 at 0.0856 0.8796 0.4149; neighbours 1 S at 1.48 Å, 1 Mg at 2.28 Å, 3 Na at 2.46–2.61 Å
O ×4 at 0.0205 0.1795 0.4116; neighbours 1 S at 1.48 Å, 1 Mg at 2.21 Å, 2 Na at 2.37–2.45 Å
O ×4 at 0.4053 0.4324 0.4148; neighbours 1 S at 1.47 Å, 1 Mg at 2.10 Å, 2 Na at 2.52–2.61 Å
O ×4 at 0.0751 0.5817 0.2582; neighbours 1 P at 1.50 Å, 1 Mg at 1.97 Å, 1 Na at 2.30 Å
O ×4 at 0.1611 0.3020 0.2602; neighbours 1 S at 1.44 Å, 1 Mg at 2.07 Å, 1 Na at 2.69 Å
O ×4 at 0.2594 0.5606 0.2508; neighbours 1 P at 1.50 Å, 1 Mg at 2.00 Å, 1 Na at 2.39 Å
O ×4 at 0.2528 0.3913 0.0871; neighbours 1 S at 1.47 Å, 1 Mg at 2.11 Å, 2 Na at 2.39–2.64 Å
O ×4 at 0.1831 0.6818 0.0857; neighbours 1 P at 1.53 Å, 1 Mg at 2.05 Å, 2 Na at 2.29–2.42 Å
O ×4 at 0.0711 0.4182 0.0829; neighbours 1 S at 1.45 Å, 1 Mg at 2.07 Å, 1 Na at 2.43 Å
O ×4 at 0.7444 0.6056 0.9211; neighbours 1 S at 1.48 Å, 1 Mg at 2.07 Å, 2 Na at 2.29–2.35 Å
O ×4 at 0.8316 0.3095 0.9232; neighbours 1 S at 1.49 Å, 1 Mg at 2.12 Å, 2 Na at 2.33–2.42 Å
O ×4 at 0.9301 0.5934 0.9245; neighbours 1 S at 1.48 Å, 1 Mg at 2.17 Å, 2 Na at 2.34–2.45 Å
O ×4 at 0.9139 0.4070 0.7400; neighbours 1 P at 1.62 Å, 1 Nb at 1.88 Å
O ×4 at 0.8363 0.6923 0.7326; neighbours 1 P at 1.63 Å, 1 Nb at 1.88 Å, 1 Na at 2.45 Å
O ×4 at 0.7322 0.4362 0.7397; neighbours 1 S at 1.52 Å, 1 Nb at 1.97 Å
Volume 716.2 Å³ per formula unit, formation energy −12914 kJ/mol

---

Na12Mg4Nb2Si3P6O36
Space group P3c1 (No. 158), 126 atoms in the conventional cell
Cell: a = 8.951 Å, c = 21.372 Å
Na ×6 at 0.3178 0.3418 0.2422; neighbours 8 O at 2.34–3.02 Å
Na ×6 at 0.9551 0.6669 0.5809; neighbours 6 O at 2.38–2.52 Å
Na ×6 at 0.6579 0.0249 0.9120; neighbours 8 O at 2.27–2.91 Å
Na ×2 at 0.6667 0.3333 0.4948; neighbours 6 O at 2.41–2.46 Å
Na ×2 at 0.3333 0.6667 0.8297; neighbours 6 O at 2.37–2.49 Å
Na ×2 at 0.0000 0.0000 0.1624; neighbours 6 O at 2.34–2.42 Å
Mg ×2 at 0.6667 0.3333 0.3522; neighbours 6 O at 2.05 Å
Mg ×2 at 0.6667 0.3333 0.6464; neighbours 6 O at 2.07–2.15 Å
Mg ×2 at 0.3333 0.6667 0.6878; neighbours 6 O at 1.99–2.14 Å
Mg ×2 at 0.0000 0.0000 0.0194; neighbours 6 O at 1.97–2.20 Å
Nb ×2 at 0.3333 0.6667 0.9789; neighbours 6 O at 1.96 Å
Nb ×2 at 0.0000 0.0000 0.3162; neighbours 6 O at 1.88–2.09 Å
Si ×6 at 0.2980 0.0005 0.9214; neighbours 4 O at 1.57–1.70 Å
P ×6 at 0.9615 0.3264 0.2492; neighbours 4 O at 1.51–1.58 Å
P ×6 at 0.6256 0.6637 0.5874; neighbours 4 O at 1.51–1.59 Å
O ×6 at 0.8621 0.3209 0.3070; neighbours 1 P at 1.51 Å, 1 Mg at 2.05 Å, 2 Na at 2.43–3.02 Å
O ×6 at 0.4485 0.3078 0.6899; neighbours 1 P at 1.52 Å, 1 Mg at 2.07 Å, 2 Na at 2.52–2.82 Å
O ×6 at 0.5289 0.6629 0.6452; neighbours 1 P at 1.51 Å, 1 Mg at 1.99 Å, 1 Na at 2.34 Å
O ×6 at 0.1442 0.6550 0.0292; neighbours 1 P at 1.59 Å, 1 Nb at 1.96 Å, 1 Na at 2.88 Å
O ×6 at 0.2137 0.0344 0.9802; neighbours 1 Si at 1.57 Å, 1 Mg at 1.97 Å, 2 Na at 2.38–2.80 Å
O ×6 at 0.8057 0.9773 0.3587; neighbours 1 Si at 1.70 Å, 1 Nb at 1.88 Å, 2 Na at 2.82–2.91 Å
O ×6 at 0.6584 0.1488 0.4114; neighbours 1 Si at 1.58 Å, 1 Mg at 2.05 Å, 3 Na at 2.27–2.47 Å
O ×6 at 0.6426 0.5030 0.5810; neighbours 1 P at 1.53 Å, 1 Mg at 2.15 Å, 3 Na at 2.42–2.46 Å
O ×6 at 0.3451 0.4871 0.7510; neighbours 1 P at 1.54 Å, 1 Mg at 2.14 Å, 3 Na at 2.37–2.50 Å
O ×6 at 0.2887 0.8114 0.9216; neighbours 1 Si at 1.65 Å, 1 Nb at 1.96 Å, 3 Na at 2.45–2.88 Å
O ×6 at 0.0294 0.8292 0.0858; neighbours 1 P at 1.52 Å, 1 Mg at 2.20 Å, 3 Na at 2.34–2.46 Å
O ×6 at 0.9878 0.1644 0.2498; neighbours 1 P at 1.58 Å, 1 Nb at 2.09 Å, 3 Na at 2.42–2.57 Å
Volume 741.5 Å³ per formula unit, formation energy −16679 kJ/mol